Polymorphs of TbNi12B6 (computed, ±3 kcal/mol)

1) Cmc2_1, 190.6 Å³ per formula unit, energy above the lowest 0.0 kcal/mol; a = 9.503 Å, b = 7.338 Å, c = 10.932 Å
   Tb: 6 B at 2.97–3.26 Å, 18 Ni at 3.01–3.37 Å
   Ni: 3 to 4 B at 1.97–2.17 Å, 7 to 9 Ni at 2.43–2.65 Å, 1 to 2 Tb at 3.01–3.37 Å
   B: 7 Ni at 1.97–2.17 Å, 1 Tb at 2.97–3.26 Å
2) R-3m, 189.7 Å³ per formula unit, energy above the lowest 0.3 kcal/mol; a = 9.467 Å, c = 7.331 Å
   Tb: 18 Ni at 3.04–3.24 Å, 6 B at 3.10 Å
   Ni: 3 to 4 B at 2.03–2.09 Å, 7 to 9 Ni at 2.46–2.59 Å, 1 to 2 Tb at 3.04–3.24 Å
   B: 7 Ni at 2.03–2.09 Å, 1 Tb at 3.10 Å


Crystal structures (±0.05 eV per atom)

TbB2C2
Space group P4/mbm (No. 127), 10 atoms in the conventional cell
Cell: a = 5.335 Å, c = 3.562 Å
Tb ×2 at 0.0000 0.0000 0.0000; neighbours 8 C at 2.68 Å, 8 B at 2.73 Å, 6 Tb at 3.56–3.77 Å
B ×4 at 0.1372 0.6372 0.5000; neighbours 3 C at 1.52–1.60 Å, 4 Tb at 2.73 Å
C ×4 at 0.1617 0.3383 0.5000; neighbours 3 B at 1.52–1.60 Å, 4 Tb at 2.68 Å
Volume 50.7 Å³ per formula unit, formation energy -2.72 eV per formula unit

CI
Space group P4_2/n (No. 86), 32 atoms in the conventional cell, origin choice 2
Cell: a = 15.409 Å, c = 4.159 Å
C ×8 at 0.2086 0.4746 0.9472; neighbours 1 C at 1.22 Å, 1 I at 2.00 Å
C ×8 at 0.2613 0.5275 0.0448; neighbours 1 C at 1.22 Å, 1 I at 2.00 Å
I ×8 at 0.1235 0.3871 0.7874; neighbours 1 C at 2.00 Å
I ×8 at 0.3487 0.6121 0.2099; neighbours 1 C at 2.00 Å
Volume 61.7 Å³ per formula unit, formation energy 1.84 eV per formula unit

Na2ZnGeP2SO12
Space group Cc (No. 9), 76 atoms in the conventional cell
Cell: a = 14.668 Å, b = 8.473 Å, c = 8.543 Å, β = 125.40 °
Na ×4 at 0.3204 0.5909 0.7773; neighbours 8 O at 2.24–2.91 Å
Na ×4 at 0.1979 0.2255 0.4756; neighbours 6 O at 2.27–2.85 Å
Zn ×4 at 0.6065 0.7271 0.0517; neighbours 6 O at 1.93–2.24 Å
Ge ×4 at 0.3965 0.2494 0.9471; neighbours 6 O at 1.84–1.94 Å
P ×4 at 0.4956 0.4636 0.7482; neighbours 4 O at 1.50–1.57 Å
P ×4 at 0.1528 0.3995 0.7740; neighbours 4 O at 1.49–1.58 Å
S ×4 at 0.8638 0.4274 0.7355; neighbours 4 O at 1.42–1.50 Å
O ×4 at 0.1041 0.0259 0.9197; neighbours 1 P at 1.50 Å, 1 Zn at 2.03 Å, 1 Na at 2.43 Å
O ×4 at 0.9755 0.3793 0.8793; neighbours 1 S at 1.42 Å, 1 Zn at 2.06 Å
O ×4 at 0.1778 0.3558 0.9647; neighbours 1 P at 1.49 Å, 1 Zn at 1.93 Å, 1 Na at 2.29 Å
O ×4 at 0.9150 0.8984 0.1200; neighbours 1 P at 1.57 Å, 1 Ge at 1.84 Å, 2 Na at 2.43–2.91 Å
O ×4 at 0.0414 0.6715 0.0985; neighbours 1 P at 1.56 Å, 1 Ge at 1.85 Å
O ×4 at 0.8367 0.6012 0.0392; neighbours 1 S at 1.50 Å, 1 Ge at 1.94 Å
O ×4 at 0.5111 0.6492 0.1299; neighbours 1 P at 1.50 Å, 1 Zn at 1.98 Å, 2 Na at 2.70–2.72 Å
O ×4 at 0.1596 0.4227 0.2609; neighbours 1 P at 1.52 Å, 1 Zn at 2.22 Å, 2 Na at 2.28 Å
O ×4 at 0.7833 0.6473 0.2596; neighbours 1 S at 1.45 Å, 1 Zn at 2.24 Å, 2 Na at 2.27–2.85 Å
O ×4 at 0.4278 0.3854 0.8145; neighbours 1 P at 1.55 Å, 1 Ge at 1.85 Å, 1 Na at 2.24 Å
O ×4 at 0.8542 0.6034 0.7413; neighbours 1 S at 1.50 Å, 1 Ge at 1.93 Å, 1 Na at 2.33 Å
O ×4 at 0.2471 0.3222 0.7630; neighbours 1 P at 1.58 Å, 1 Ge at 1.91 Å, 2 Na at 2.27–2.49 Å
Volume 216.4 Å³ per formula unit, formation energy -40.66 eV per formula unit

Hg2SnS2Br2
Space group P-1 (No. 2), 28 atoms in the conventional cell
Cell: a = 8.672 Å, b = 8.731 Å, c = 12.019 Å, α = 88.07 °, β = 89.70 °, γ = 60.82 °
Sn ×2 at 0.4605 0.0275 0.6878; neighbours 3 S at 2.71–3.19 Å, 3 Br at 2.84–3.24 Å
Sn ×2 at 0.0133 0.0234 0.1884; neighbours 3 S at 2.70–3.20 Å, 3 Br at 2.83–3.26 Å
Hg ×2 at 0.5992 0.4979 0.2512; neighbours 2 S at 2.35 Å, 2 Br at 3.10 Å
Hg ×2 at 0.1971 0.4981 0.2499; neighbours 2 S at 2.33 Å
Hg ×2 at 0.7991 0.2528 0.5018; neighbours 2 S at 2.38 Å, 4 Br at 2.98–3.28 Å
Hg ×2 at 0.5419 0.7469 0.9985; neighbours 2 S at 2.38–2.39 Å, 4 Br at 3.00–3.32 Å
S ×2 at 0.5659 0.2102 0.8151; neighbours 2 Hg at 2.35–2.39 Å, 2 Sn at 2.71–3.20 Å
S ×2 at 0.9618 0.2333 0.6651; neighbours 2 Hg at 2.33–2.38 Å, 1 Sn at 2.73 Å
S ×2 at 0.6853 0.7713 0.8353; neighbours 2 Hg at 2.33–2.38 Å, 1 Sn at 2.73 Å
S ×2 at 0.2697 0.7945 0.6818; neighbours 2 Hg at 2.35–2.39 Å, 2 Sn at 2.70–3.19 Å
Br ×2 at 0.2383 0.6451 0.9783; neighbours 3 Hg at 3.00–3.18 Å, 1 Sn at 3.26 Å
Br ×2 at 0.8042 0.9097 0.6027; neighbours 2 Sn at 2.84–3.19 Å, 2 Hg at 3.17–3.28 Å
Br ×2 at 0.6182 0.6434 0.4797; neighbours 3 Hg at 2.98–3.28 Å, 1 Sn at 3.24 Å
Br ×2 at 0.7868 0.9065 0.1027; neighbours 2 Sn at 2.83–3.18 Å, 2 Hg at 3.18–3.32 Å
Volume 198.5 Å³ per formula unit, formation energy -3.23 eV per formula unit